## Relaxed crystal structures (calculated, ±0.03 eV/atom)

Na2GeCPO7
Space group P2_1/m (No. 11), 24 atoms in the conventional cell
Cell: a = 5.468 Å, b = 6.343 Å, c = 9.081 Å, β = 92.27 °
Na ×4 at 0.7184 0.4918 0.7714; neighbours 6 O at 2.28–2.48 Å
Ge ×2 at 0.1440 0.7500 0.6442; neighbours 5 O at 1.91–2.12 Å
P ×2 at 0.2498 0.2500 0.5944; neighbours 4 O at 1.49–1.57 Å
C ×2 at 0.2420 0.7500 0.9085; neighbours 3 O at 1.23–1.33 Å
O ×2 at 0.7305 0.2500 0.9566; neighbours 1 C at 1.23 Å, 2 Na at 2.28 Å
O ×2 at 0.0242 0.7500 0.8385; neighbours 1 C at 1.33 Å, 1 Ge at 1.91 Å, 2 Na at 2.40 Å
O ×2 at 0.4178 0.7500 0.8154; neighbours 1 C at 1.31 Å, 1 Ge at 2.12 Å, 2 Na at 2.37 Å
O ×4 at 0.1183 0.0581 0.6606; neighbours 1 P at 1.55 Å, 1 Ge at 1.97 Å, 1 Na at 2.46 Å
O ×2 at 0.8089 0.7500 0.5765; neighbours 1 P at 1.57 Å, 1 Ge at 1.91 Å, 2 Na at 2.48 Å
O ×2 at 0.5202 0.2500 0.6243; neighbours 1 P at 1.49 Å, 2 Na at 2.28 Å
Volume 157.4 Å³ per formula unit, formation energy -1.985 eV/atom

RhSe2
Space group Pa-3 (No. 205), 12 atoms in the conventional cell
Cell: a = 5.994 Å
Rh ×4 at 0.5000 0.0000 0.0000; neighbours 6 Se at 2.49 Å
Se ×8 at 0.8785 0.6215 0.3785; neighbours 3 Rh at 2.49 Å, 1 Se at 2.52 Å
Volume 53.8 Å³ per formula unit, formation energy -0.462 eV/atom